## Relaxed crystal structures (calculated, ±0.7 kcal/mol per atom)

ZnBi2O5
Space group P2_1/c (No. 14), 32 atoms in the conventional cell
Cell: a = 5.312 Å, b = 11.960 Å, c = 8.515 Å, β = 109.87 °
Zn ×4 at 0.9728 0.0926 0.3583; neighbours 5 O at 1.95–2.12 Å
Bi ×4 at 0.3643 0.3758 0.5596; neighbours 5 O at 1.98–2.51 Å
Bi ×4 at 0.4261 0.8983 0.3437; neighbours 6 O at 2.16–2.58 Å
O ×4 at 0.6371 0.9498 0.1527; neighbours 3 Bi at 2.01–2.51 Å
O ×4 at 0.1627 0.0470 0.1868; neighbours 2 Bi at 1.99–2.37 Å, 1 Zn at 2.11 Å
O ×4 at 0.2947 0.8099 0.7940; neighbours 1 Zn at 1.95 Å, 2 Bi at 1.98–2.58 Å
O ×4 at 0.7392 0.4860 0.9770; neighbours 2 Zn at 2.07–2.12 Å, 2 Bi at 2.16–2.26 Å
O ×4 at 0.7731 0.7171 0.0051; neighbours 2 Bi at 2.04–2.34 Å, 1 Zn at 2.08 Å
Volume 127.2 Å³ per formula unit, formation energy -194 kcal/mol

ZnBi2O5
Space group Pbca (No. 61), 64 atoms in the conventional cell
Cell: a = 5.494 Å, b = 15.966 Å, c = 9.960 Å
Zn ×8 at 0.9517 0.8983 0.8579; neighbours 5 O at 1.96–2.21 Å
Bi ×8 at 0.6112 0.0621 0.8825; neighbours 6 O at 2.04–2.13 Å
Bi ×8 at 0.3926 0.7529 0.3640; neighbours 6 O at 2.16–2.74 Å
O ×8 at 0.4704 0.1744 0.8070; neighbours 3 Bi at 2.09–2.38 Å
O ×8 at 0.6831 0.5524 0.4835; neighbours 1 Zn at 2.09 Å, 2 Bi at 2.10–2.12 Å
O ×8 at 0.6902 0.6760 0.2749; neighbours 2 Zn at 2.04–2.21 Å, 2 Bi at 2.16–2.23 Å
O ×8 at 0.4051 0.0088 0.7279; neighbours 1 Zn at 1.98 Å, 2 Bi at 2.09–2.13 Å
O ×8 at 0.8208 0.3635 0.5019; neighbours 1 Zn at 1.96 Å, 3 Bi at 2.04–2.74 Å
Volume 109.2 Å³ per formula unit, formation energy -218 kcal/mol

ZnBi4O8
Space group Cm (No. 8), 26 atoms in the conventional cell
Cell: a = 17.866 Å, b = 3.402 Å, c = 7.205 Å, β = 113.24 °
Zn ×2 at 0.5202 0.0000 0.2552; neighbours 5 O at 1.93–2.24 Å
Bi ×2 at 0.6879 0.0000 0.7629; neighbours 5 O at 2.18–2.31 Å
Bi ×2 at 0.4981 0.5000 0.8062; neighbours 4 O at 2.07–2.77 Å
Bi ×2 at 0.8724 0.0000 0.2616; neighbours 6 O at 2.05–2.21 Å
Bi ×2 at 0.7061 0.5000 0.3531; neighbours 5 O at 2.06–2.35 Å
O ×2 at 0.8001 0.0000 0.4227; neighbours 3 Bi at 2.05–2.30 Å
O ×2 at 0.8053 0.5000 0.0958; neighbours 2 Bi at 2.15 Å
O ×2 at 0.5532 0.0000 0.9961; neighbours 2 Bi at 2.16 Å, 1 Zn at 2.17 Å
O ×2 at 0.5945 0.5000 0.7155; neighbours 3 Bi at 2.07–2.31 Å
O ×2 at 0.7486 0.5000 0.6639; neighbours 3 Bi at 2.06–2.28 Å
O ×2 at 0.4603 0.5000 0.1438; neighbours 2 Zn at 2.00 Å, 2 Bi at 2.06–2.77 Å
O ×2 at 0.6338 0.0000 0.4344; neighbours 1 Zn at 1.93 Å, 3 Bi at 2.18–2.35 Å
O ×2 at 0.4439 0.0000 0.4382; neighbours 2 Bi at 2.21 Å, 1 Zn at 2.24 Å
Volume 201.2 Å³ per formula unit, formation energy -336 kcal/mol

Zn2Bi2O5
Space group P2_1 (No. 4), 18 atoms in the conventional cell
Cell: a = 3.422 Å, b = 12.433 Å, c = 6.301 Å, β = 96.63 °
Zn ×2 at 0.2943 0.9141 0.4141; neighbours 5 O at 2.00–2.23 Å
Zn ×2 at 0.1777 0.1042 0.0913; neighbours 4 O at 1.97 Å
Bi ×2 at 0.3262 0.6309 0.3850; neighbours 4 O at 2.08–2.34 Å
Bi ×2 at 0.2950 0.3527 0.0237; neighbours 5 O at 2.12–2.72 Å
O ×2 at 0.3767 0.4679 0.3201; neighbours 1 Zn at 2.02 Å, 2 Bi at 2.08–2.35 Å
O ×2 at 0.2104 0.3366 0.6771; neighbours 2 Zn at 2.00–2.09 Å, 1 Bi at 2.18 Å
O ×2 at 0.6541 0.1599 0.9808; neighbours 2 Zn at 1.97 Å, 2 Bi at 2.34–2.72 Å
O ×2 at 0.1605 0.0873 0.4008; neighbours 2 Zn at 1.97–2.20 Å, 2 Bi at 2.16–2.33 Å
O ×2 at 0.2307 0.9464 0.0632; neighbours 2 Zn at 1.98–2.23 Å, 2 Bi at 2.12–2.16 Å
Volume 133.2 Å³ per formula unit, formation energy -268 kcal/mol

ZnBi2O4
Space group Cc (No. 9), 28 atoms in the conventional cell
Cell: a = 9.151 Å, b = 10.256 Å, c = 6.099 Å, β = 128.35 °
Zn ×4 at 0.5175 0.5332 0.0294; neighbours 5 O at 1.97–2.17 Å
Bi ×4 at 0.9782 0.5969 0.6947; neighbours 3 O at 2.07–2.10 Å
Bi ×4 at 0.2670 0.7442 0.4980; neighbours 5 O at 2.05–2.90 Å
O ×4 at 0.8502 0.0526 0.5860; neighbours 2 Zn at 1.97–2.14 Å, 1 Bi at 2.05 Å
O ×4 at 0.4366 0.7369 0.9614; neighbours 3 Bi at 2.10–2.90 Å, 1 Zn at 2.17 Å
O ×4 at 0.7016 0.4606 0.9694; neighbours 2 Zn at 2.07–2.11 Å, 1 Bi at 2.08 Å
O ×4 at 0.4968 0.8083 0.5111; neighbours 3 Bi at 2.07–2.47 Å
Volume 112.2 Å³ per formula unit, formation energy -198 kcal/mol

ZnBi3O7
Space group P2_1 (No. 4), 44 atoms in the conventional cell
Cell: a = 5.328 Å, b = 10.589 Å, c = 10.519 Å, β = 92.10 °
Zn ×2 at 0.2741 0.2521 0.8554; neighbours 5 O at 2.02–2.13 Å
Zn ×2 at 0.7438 0.7460 0.6164; neighbours 5 O at 1.97–2.16 Å
Bi ×2 at 0.7687 0.0197 0.3798; neighbours 7 O at 2.09–2.66 Å
Bi ×2 at 0.2167 0.0133 0.1213; neighbours 6 O at 2.12–2.81 Å
Bi ×2 at 0.6493 0.2558 0.1128; neighbours 6 O at 2.04–2.25 Å
Bi ×2 at 0.2052 0.7481 0.3713; neighbours 6 O at 2.04–2.20 Å
Bi ×2 at 0.2567 0.5229 0.1209; neighbours 7 O at 2.22–2.65 Å
Bi ×2 at 0.7679 0.5029 0.3591; neighbours 7 O at 2.20–2.82 Å
O ×2 at 0.5727 0.8345 0.7531; neighbours 1 Zn at 1.97 Å, 3 Bi at 2.05–2.78 Å
O ×2 at 0.0115 0.1278 0.7617; neighbours 1 Zn at 2.13 Å, 3 Bi at 2.19–2.22 Å
O ×2 at 0.5533 0.0779 0.2179; neighbours 3 Bi at 2.11–2.25 Å
O ×2 at 0.9146 0.8656 0.2760; neighbours 1 Zn at 2.07 Å, 3 Bi at 2.13–2.81 Å
O ×2 at 0.1163 0.9040 0.8339; neighbours 3 Bi at 2.07–2.41 Å
O ×2 at 0.5336 0.1648 0.7449; neighbours 1 Zn at 2.06 Å, 3 Bi at 2.08–2.57 Å
O ×2 at 0.0233 0.1299 0.2809; neighbours 1 Zn at 2.03 Å, 2 Bi at 2.09–2.35 Å
O ×2 at 0.3910 0.9142 0.4045; neighbours 3 Bi at 2.04–2.82 Å
O ×2 at 0.5716 0.1598 0.4756; neighbours 2 Bi at 2.10–2.18 Å, 1 Zn at 2.12 Å
O ×2 at 0.0797 0.6678 0.9874; neighbours 3 Bi at 2.04–2.52 Å
O ×2 at 0.5951 0.6331 0.0054; neighbours 1 Zn at 2.03 Å, 3 Bi at 2.12–2.50 Å
O ×2 at 0.1201 0.4246 0.4519; neighbours 2 Bi at 2.10–2.24 Å, 1 Zn at 2.16 Å
O ×2 at 0.4883 0.3699 0.9644; neighbours 1 Zn at 2.02 Å, 3 Bi at 2.13–2.65 Å
O ×2 at 0.9328 0.6655 0.4751; neighbours 1 Zn at 2.02 Å, 3 Bi at 2.05–2.66 Å
Volume 148.3 Å³ per formula unit, formation energy -268 kcal/mol